## Lowest-energy products of mixtures of solids, 0 K (computed, from a machine-learned potential)

3 TaI5 + 5 Tm → 3 Ta + 5 TmI3   -473 ± 10 kcal/mol
2 PbO + Th → 2 Pb + ThO2   -191 ± 2 kcal/mol
Ac2O3 + Hf: no products of lower energy found
MoF6 + 2 Y → Mo + 2 YF3   -441 ± 4 kcal/mol